Crystal structures (calculated, ±0.05 eV per atom)

### LiCoSiO4
Space group P6_222 (No. 180), 21 atoms in the conventional cell
Cell: a = 5.459 Å, c = 11.036 Å
Li ×3 at 0.0000 0.0000 0.1667; neighbours 4 O at 2.08 Å
Co ×3 at 0.0000 0.5000 0.1667; neighbours 4 O at 1.82 Å
Si ×3 at 0.0000 0.5000 0.6667; neighbours 4 O at 1.62 Å
O ×12 at 0.2237 0.8282 0.0857; neighbours 1 Si at 1.62 Å, 1 Co at 1.82 Å, 1 Li at 2.08 Å
Volume 94.9 Å³ per formula unit, formation energy -15.30 eV per formula unit

---

### La8Nb7S22
Space group Ccc2 (No. 37), 148 atoms in the conventional cell
Cell: a = 22.922 Å, b = 23.030 Å, c = 5.774 Å
La ×8 at 0.9223 0.0627 0.9183; neighbours 9 S at 2.89–3.86 Å
La ×8 at 0.4217 0.6871 0.4376; neighbours 8 S at 2.85–3.24 Å
La ×8 at 0.4219 0.8126 0.9098; neighbours 8 S at 2.86–3.26 Å
La ×8 at 0.4222 0.9381 0.4299; neighbours 9 S at 2.89–3.89 Å
Nb ×4 at 0.7500 0.2500 0.0001; neighbours 6 S at 2.47–2.50 Å
Nb ×8 at 0.2494 0.8208 0.5027; neighbours 6 S at 2.45–2.49 Å
Nb ×8 at 0.2494 0.8939 0.0007; neighbours 6 S at 2.46–2.50 Å
Nb ×8 at 0.2506 0.9629 0.5019; neighbours 6 S at 2.46–2.50 Å
S ×8 at 0.3201 0.7508 0.6689; neighbours 3 Nb at 2.48–2.50 Å, 2 La at 3.06 Å
S ×8 at 0.1822 0.8219 0.1676; neighbours 3 Nb at 2.46 Å, 2 La at 2.85–3.86 Å
S ×8 at 0.3167 0.8225 0.1727; neighbours 3 Nb at 2.45–2.48 Å, 2 La at 2.86–3.89 Å
S ×8 at 0.1802 0.8920 0.6668; neighbours 3 Nb at 2.47–2.50 Å, 2 La at 2.95–3.24 Å
S ×8 at 0.3194 0.8903 0.6717; neighbours 3 Nb at 2.47–2.50 Å, 2 La at 2.95–3.26 Å
S ×8 at 0.1820 0.9670 0.1730; neighbours 3 Nb at 2.46–2.49 Å, 2 La at 2.89–3.55 Å
S ×8 at 0.3187 0.9655 0.1670; neighbours 3 Nb at 2.46–2.48 Å, 2 La at 2.89–3.53 Å
S ×8 at 0.4506 0.5624 0.4200; neighbours 5 La at 2.91–2.97 Å
S ×8 at 0.4505 0.0625 0.4263; neighbours 5 La at 2.92–2.98 Å
S ×8 at 0.4506 0.1874 0.9151; neighbours 5 La at 2.92–2.99 Å
S ×8 at 0.4505 0.3125 0.4306; neighbours 5 La at 2.92–3.00 Å
Volume 762.0 Å³ per formula unit, formation energy -74.59 eV per formula unit

---

### AlH4NF4
Space group P4_2/ncm (No. 138), 200 atoms in the conventional cell, origin choice 2
Cell: a = 11.545 Å, c = 12.661 Å
Al ×4 at 0.7500 0.7500 0.7453; neighbours 6 F at 1.76–1.80 Å
Al ×16 at 0.6746 0.0432 0.7543; neighbours 6 F at 1.74–1.88 Å
H ×16 at 0.6357 0.9663 0.9936; neighbours 1 N at 1.03 Å
H ×8 at 0.5559 0.9441 0.1042; neighbours 1 N at 1.02 Å
H ×8 at 0.6539 0.8461 0.0654; neighbours 1 N at 1.03 Å
H ×16 at 0.6096 0.5079 0.9159; neighbours 1 N at 1.02 Å
H ×8 at 0.6482 0.6482 0.9225; neighbours 1 N at 1.03 Å
H ×8 at 0.5833 0.5833 0.0248; neighbours 1 N at 1.02 Å
H ×16 at 0.7494 0.1772 0.9538; neighbours 1 N at 1.02 Å
N ×8 at 0.5938 0.9062 0.0401; neighbours 4 H at 1.02 Å
N ×8 at 0.5878 0.5878 0.9443; neighbours 4 H at 1.02 Å
N ×4 at 0.7500 0.2500 0.0000; neighbours 4 H at 1.02 Å
F ×4 at 0.7500 0.7500 0.6055; neighbours 1 Al at 1.77 Å
F ×4 at 0.7500 0.7500 0.8842; neighbours 1 Al at 1.76 Å
F ×8 at 0.5345 0.9655 0.7819; neighbours 2 Al at 1.88 Å
F ×16 at 0.6430 0.0446 0.6203; neighbours 1 Al at 1.74 Å
F ×16 at 0.6094 0.1842 0.7707; neighbours 2 Al at 1.81–1.83 Å
F ×16 at 0.7506 0.9058 0.7436; neighbours 2 Al at 1.80–1.82 Å
F ×16 at 0.7010 0.0427 0.8923; neighbours 1 Al at 1.77 Å
Volume 84.4 Å³ per formula unit, formation energy -21.49 eV per formula unit

---

### Mg
Space group Fm-3m (No. 225), 4 atoms in the conventional cell
Cell: a = 4.507 Å
Mg ×4 at 0.0000 0.0000 0.0000; neighbours 12 Mg at 3.19 Å
Volume 22.9 Å³ per formula unit, formation energy 0.02 eV per formula unit